## MgO with oxides of group 14 (computed, ±0.12 eV)

element	reaction	energy per formula unit of product (eV)
Si	SiO2 + 2 MgO ⟶ Mg2SiO4	-0.60
Ge	GeO2 + 2 MgO ⟶ Mg2GeO4	-0.63
Sn	SnO2 + 2 MgO ⟶ Mg2SnO4	0.03

## MgO with oxides of group 14 (±1.9 kcal/mol)

C: reaction CO2 + MgO → MgCO3; reaction energy per formula unit formed -22 kcal/mol. Si: reaction SiO2 + MgO → MgSiO3; reaction energy per formula unit formed -8 kcal/mol. Ge: reaction GeO2 + MgO → MgGeO3; reaction energy per formula unit formed -8 kcal/mol. Sn: reaction SnO2 + MgO → MgSnO3; reaction energy per formula unit formed 1 kcal/mol.

## MgO with oxides of the 3d metals (±0.13 eV)

element,reaction,energy per formula unit of product (eV),change in volume (%)
Mn,MnO + 3 MgO = Mg3MnO4,0.20,0.7
Co,CoO + 3 MgO = Mg3CoO4,-0.04,-5.7
Ni,NiO + 3 MgO = Mg3NiO4,-0.10,-0.3
Cu,CuO + 3 MgO = Mg3CuO4,0.31,-3.6
Zn,ZnO + 3 MgO = Mg3ZnO4,0.22,-5.4

## MgO with oxides of the 3d metals (±6 kJ/mol)

element	reaction	reaction energy per formula unit formed (kJ/mol)
Mn	MnO + MgO ⟶ MgMnO2	7
Co	CoO + MgO ⟶ MgCoO2	-3
Ni	NiO + MgO ⟶ MgNiO2	-7
Cu	CuO + MgO ⟶ MgCuO2	13

## MgS with sulfides of group 13 (±0.16 eV)

element  reaction               energy per formula unit of product (eV)  change in volume (%)
Al       Al2S3 + MgS = MgAl2S4  -0.21                                    4.9
Ga       Ga2S3 + MgS = MgGa2S4  -0.14                                    2.4
In       In2S3 + MgS = MgIn2S4  -0.08                                    1.9

## MgS with sulfides of the lanthanides

element  reaction               energy per formula unit of product (eV)  change in volume (%)
Pm       Pm2S3 + MgS ⟶ MgPm2S4  -0.06                                    -6.5
Sm       Sm2S3 + MgS ⟶ MgSm2S4  0.33                                     7.0
Eu       Eu2S3 + MgS ⟶ MgEu2S4  0.29                                     6.9
Gd       Gd2S3 + MgS ⟶ MgGd2S4  0.32                                     6.8
Tb       Tb2S3 + MgS ⟶ MgTb2S4  0.22                                     6.3
Dy       Dy2S3 + MgS ⟶ MgDy2S4  0.12                                     6.5
Ho       Ho2S3 + MgS ⟶ MgHo2S4  0.08                                     6.5
Er       Er2S3 + MgS ⟶ MgEr2S4  0.04                                     6.4
Tm       Tm2S3 + MgS ⟶ MgTm2S4  0.00                                     5.5
Lu       Lu2S3 + MgS ⟶ MgLu2S4  -0.13                                    5.0